## Relaxed crystal structures (computed, ±0.03 eV per atom)

In2Pt2O7
Space group Fd-3m (No. 227), 88 atoms in the conventional cell, origin choice 2
Cell: a = 9.925 Å
In ×16 at 0.5000 0.5000 0.5000; neighbours 8 O at 2.15–2.35 Å
Pt ×16 at 0.2500 0.2500 0.0000; neighbours 6 O at 1.98 Å
O ×8 at 0.6250 0.6250 0.6250; neighbours 4 In at 2.15 Å
O ×48 at 0.1569 0.3750 0.8750; neighbours 2 Pt at 1.98 Å, 2 In at 2.35 Å
Volume 122.2 Å³ per formula unit, formation energy -14.27 eV per formula unit

Rb3InO3
Space group C2/m (No. 12), 28 atoms in the conventional cell
Cell: a = 7.594 Å, b = 11.759 Å, c = 6.901 Å, β = 101.06 °
Rb ×4 at 0.6321 0.0000 0.8530; neighbours 5 O at 2.64–3.05 Å
Rb ×4 at 0.5000 0.6925 0.0000; neighbours 6 O at 2.76–3.22 Å
Rb ×4 at 0.5000 0.2413 0.5000; neighbours 6 O at 2.85–3.37 Å
In ×4 at 0.8213 0.0000 0.3529; neighbours 4 O at 2.03–2.12 Å
O ×4 at 0.9035 0.0000 0.6639; neighbours 2 In at 2.12 Å, 5 Rb at 2.64–3.37 Å
O ×8 at 0.6963 0.1422 0.2301; neighbours 1 In at 2.03 Å, 6 Rb at 2.76–3.10 Å
Volume 151.2 Å³ per formula unit, formation energy -11.13 eV per formula unit